Polymorphs of In (calculated, machine-learned potential, ±0.6 kJ/mol)

1) Im-3m, 25.7 Å³ per formula unit, energy above the lowest 1.7 kJ/mol; a = 3.717 Å
   In (0.000, 0.000, 0.000): 8 In at 3.22 Å
2) Fm-3m, 25.5 Å³ per formula unit, energy above the lowest 0.0 kJ/mol; a = 4.670 Å
   In (0.000, 0.000, 0.000): 12 In at 3.30 Å
3) P6_3/mmc, 25.6 Å³ per formula unit, energy above the lowest 1.0 kJ/mol; a = 3.294 Å, c = 5.444 Å
   In (0.333, 0.667, 0.250): 12 In at 3.29–3.32 Å
4) P6_3/mmc, 25.5 Å³ per formula unit, energy above the lowest 0.3 kJ/mol; a = 3.296 Å, c = 10.830 Å
   In (0.000, 0.000, 0.000): 12 In at 3.30 Å
   In (0.333, 0.667, 0.250): 12 In at 3.30 Å
5) R-3m, 25.5 Å³ per formula unit, energy above the lowest 0.6 kJ/mol; a = 3.294 Å, c = 24.418 Å
   In (0.667, 0.333, 0.333): 12 In at 3.29–3.31 Å
   In (0.667, 0.333, 0.111): 12 In at 3.29–3.32 Å
6) I-43m, 25.7 Å³ per formula unit, energy above the lowest 1.4 kJ/mol; a = 11.427 Å
   In (0.500, 0.500, 0.500): 4 In at 3.37 Å
   In (0.330, 0.330, 0.330): 10 In at 3.24–3.41 Å
   In (0.287, 0.094, 0.094): 10 In at 3.03–3.41 Å
   In (0.549, 0.140, 0.140): 12 In at 3.09–3.47 Å


Polymorphs of In15SnO24 (±30 kJ/mol)

A) R-3, 515.1 Å³ per formula unit, energy above the lowest 0.0 kJ/mol
   In: 6 O at 2.11–2.26 Å
   Sn: 6 O at 2.08 Å
   O: 0 to 1 Sn at 2.08 Å, 3 to 4 In at 2.11–2.26 Å
B) C2, 515.1 Å³ per formula unit, energy above the lowest 7.2 kJ/mol
   In: 6 O at 2.11–2.28 Å
   Sn: 6 O at 2.05–2.14 Å
   O: 3 to 4 In at 2.11–2.28 Å, 0 to 1 Sn at 2.05–2.14 Å